## SrMoO3 polymorphs (calculated, from a machine-learned potential, ±3 kJ/mol)

1) C2/m, 62.0 Å³ per formula unit, relative energy 0.0 kJ/mol; a = 7.913 Å, b = 7.906 Å, c = 5.593 Å, β = 134.9 °
   Sr (0.249, 0.500, 1.000): 12 O at 2.64–2.97 Å
   Mo (0.250, 0.250, 0.500): 6 O at 1.98 Å
   O (0.220, 0.000, 0.479): 2 Mo at 1.98 Å, 4 Sr at 2.64–2.97 Å
   O (0.000, 0.261, 0.000): 2 Mo at 1.98 Å, 4 Sr at 2.73–2.86 Å
   O (0.500, 0.231, 0.500): 2 Mo at 1.98 Å, 4 Sr at 2.69–2.91 Å

2) I4/mcm, 62.0 Å³ per formula unit, relative energy 0.0 kJ/mol; a = 5.590 Å, c = 7.937 Å
   Sr (0.000, 0.500, 0.250): 12 O at 2.68–2.93 Å
   Mo (0.000, 0.000, 0.500): 6 O at 1.98 Å
   O (0.772, 0.728, 0.000): 2 Mo at 1.98 Å, 4 Sr at 2.68–2.93 Å
   O (0.500, 0.500, 0.250): 2 Mo at 1.98 Å, 4 Sr at 2.79 Å

3) Pm-3m, 62.1 Å³ per formula unit, relative energy 0.5 kJ/mol; a = 3.961 Å
   Sr (0.000, 0.000, 0.000): 12 O at 2.80 Å
   Mo (0.500, 0.500, 0.500): 6 O at 1.98 Å
   O (0.000, 0.500, 0.500): 2 Mo at 1.98 Å, 4 Sr at 2.80 Å

* * *

## SrMoP2O8 polymorphs (±7 meV/atom)

A) P-1, 155.4 Å³ per formula unit, relative energy 7 meV/atom; a = 5.604 Å, b = 7.284 Å, c = 8.543 Å, α = 65.5 °, β = 81.5 °, γ = 79.3 °
   Sr: 8 O at 2.31–3.06 Å
   Mo: 6 O at 1.88–2.12 Å, 1 Mo at 2.43 Å
   P: 4 O at 1.48–1.61 Å
   O: 1 P at 1.48–1.61 Å, 0 to 2 Sr at 2.31–3.06 Å, 0 to 2 Mo at 1.88–2.12 Å

B) P-1, 153.3 Å³ per formula unit, relative energy 0 meV/atom; a = 5.505 Å, b = 6.590 Å, c = 9.324 Å, α = 107.7 °, β = 103.8 °, γ = 96.6 °
   Sr: 9 O at 2.36–3.09 Å
   Mo: 6 O at 1.88–2.10 Å, 1 Mo at 2.51 Å
   P: 4 O at 1.49–1.61 Å
   O: 1 P at 1.49–1.61 Å, 0 to 2 Sr at 2.36–3.09 Å, 0 to 2 Mo at 1.88–2.10 Å

* * *

## SrN2O10 polymorphs (±8 kJ/mol)

1) P1, 197.4 Å³ per formula unit, energy above the lowest 1.0 kJ/mol
   Sr: 9 O at 2.56–2.70 Å
   N: 3 O at 1.23–1.28 Å
   O: 0 to 1 N at 1.23–1.28 Å, 0 to 2 Sr at 2.56–2.70 Å, 0 to 1 O at 1.21 Å

2) P-1, 192.7 Å³ per formula unit, energy above the lowest 0.0 kJ/mol
   Sr: 9 O at 2.55–2.70 Å
   N: 3 O at 1.23–1.27 Å
   O: 0 to 1 N at 1.23–1.27 Å, 0 to 2 Sr at 2.55–2.70 Å, 0 to 1 O at 1.21 Å